Crystal structures (calculated, ±5 kJ/mol per atom)

NaHO
Space group P4/nmm (No. 129), 6 atoms in the conventional cell, origin choice 2
Cell: a = 4.410 Å, c = 3.297 Å
Na ×2 at 0.7500 0.2500 0.0000; neighbours 4 O at 2.33 Å
H ×2 at 0.7500 0.7500 0.5179; neighbours 1 O at 0.96 Å
O ×2 at 0.7500 0.7500 0.2266; neighbours 1 H at 0.96 Å, 4 Na at 2.33 Å
Volume 32.1 Å³ per formula unit, formation energy -433 kJ/mol

SiO2
Space group Cm (No. 8), 6 atoms in the conventional cell
Cell: a = 9.072 Å, b = 2.804 Å, c = 2.807 Å, β = 90.25 °
Si ×2 at 0.3334 0.5000 0.1667; neighbours 4 O at 1.63 Å
O ×2 at 0.7408 0.5000 0.1654; neighbours 2 Si at 1.63 Å
O ×2 at 0.4256 0.5000 0.6679; neighbours 2 Si at 1.63 Å
Volume 35.7 Å³ per formula unit, formation energy -844 kJ/mol

Mo3Bi10
Space group C2/m (No. 12), 26 atoms in the conventional cell
Cell: a = 19.684 Å, b = 4.878 Å, c = 7.247 Å, β = 98.74 °
Bi ×4 at 0.7375 0.5000 0.3414; neighbours 3 Mo at 3.03–3.47 Å, 8 Bi at 3.22–3.45 Å
Bi ×4 at 0.8601 0.0000 0.3229; neighbours 3 Mo at 2.86–3.03 Å, 6 Bi at 3.31–3.66 Å
Bi ×4 at 0.9693 0.5000 0.2706; neighbours 4 Mo at 2.96–3.02 Å, 6 Bi at 3.26–3.50 Å
Bi ×4 at 0.6738 0.0000 0.0810; neighbours 1 Mo at 2.86 Å, 5 Bi at 3.22–3.50 Å
Bi ×4 at 0.5693 0.5000 0.1802; neighbours 3 Mo at 2.86–3.10 Å, 7 Bi at 3.26–3.66 Å
Mo ×2 at 0.0000 0.0000 0.5000; neighbours 8 Bi at 2.86–2.96 Å, 4 Mo at 3.50 Å
Mo ×4 at 0.6206 0.0000 0.4265; neighbours 10 Bi at 2.86–3.47 Å, 2 Mo at 3.50 Å
Volume 343.8 Å³ per formula unit, formation energy 425 kJ/mol

RuH13C5N2SCl3O3
Space group P-1 (No. 2), 56 atoms in the conventional cell
Cell: a = 7.490 Å, b = 9.465 Å, c = 9.597 Å, α = 95.76 °, β = 91.16 °, γ = 112.20 °
H ×2 at 0.8021 0.3844 0.1287; neighbours 1 C at 1.09 Å
H ×2 at 0.7992 0.2290 0.2228; neighbours 1 C at 1.09 Å
H ×2 at 0.9171 0.4227 0.3042; neighbours 1 C at 1.09 Å
H ×2 at 0.1254 0.2293 0.9151; neighbours 1 C at 1.09 Å
H ×2 at 0.9217 0.1163 0.0028; neighbours 1 C at 1.09 Å
H ×2 at 0.9120 0.2751 0.9177; neighbours 1 C at 1.09 Å
H ×2 at 0.2842 0.1631 0.5494; neighbours 1 C at 1.09 Å
H ×2 at 0.3458 0.1079 0.7543; neighbours 1 C at 1.09 Å
H ×2 at 0.5279 0.0312 0.7659; neighbours 1 C at 1.09 Å
H ×2 at 0.5828 0.2289 0.8215; neighbours 1 C at 1.09 Å
H ×2 at 0.8435 0.3141 0.6228; neighbours 1 C at 1.09 Å
H ×2 at 0.7960 0.1145 0.6151; neighbours 1 C at 1.09 Å
H ×2 at 0.7659 0.1957 0.4612; neighbours 1 C at 1.08 Å
Ru ×2 at 0.2968 0.2902 0.2679; neighbours 1 N at 1.75 Å, 1 O at 2.09 Å, 1 S at 2.31 Å, 3 Cl at 2.33–2.37 Å
C ×2 at 0.4285 0.1840 0.5142; neighbours 1 H at 1.09 Å, 1 O at 1.26 Å, 1 N at 1.31 Å
C ×2 at 0.8796 0.3477 0.2055; neighbours 3 H at 1.09 Å, 1 S at 1.77 Å
C ×2 at 0.0035 0.2304 0.9738; neighbours 3 H at 1.09 Å, 1 S at 1.77 Å
C ×2 at 0.4986 0.1318 0.7453; neighbours 3 H at 1.09 Å, 1 N at 1.46 Å
C ×2 at 0.7518 0.2000 0.5735; neighbours 3 H at 1.08 Å, 1 N at 1.46 Å
S ×2 at 0.0969 0.3604 0.1278; neighbours 1 O at 1.47 Å, 2 C at 1.77 Å, 1 Ru at 2.31 Å
N ×2 at 0.4871 0.4588 0.2382; neighbours 1 O at 1.14 Å, 1 Ru at 1.75 Å
N ×2 at 0.5518 0.1687 0.6044; neighbours 3 C at 1.31–1.46 Å
Cl ×2 at 0.2145 0.4134 0.4698; neighbours 1 Ru at 2.37 Å
Cl ×2 at 0.3766 0.1542 0.0743; neighbours 1 Ru at 2.37 Å
Cl ×2 at 0.0309 0.0674 0.2954; neighbours 1 Ru at 2.33 Å
O ×2 at 0.1951 0.5166 0.0891; neighbours 1 S at 1.47 Å
O ×2 at 0.4712 0.2179 0.3919; neighbours 1 C at 1.26 Å, 1 Ru at 2.09 Å
O ×2 at 0.6025 0.5690 0.2093; neighbours 1 N at 1.14 Å
Volume 312.7 Å³ per formula unit, formation energy -1046 kJ/mol

Li6Mn3P8O29
Space group P1 (No. 1), 92 atoms in the conventional cell
Cell: a = 9.455 Å, b = 9.464 Å, c = 13.736 Å, α = 88.61 °, β = 88.22 °, γ = 60.29 °
Li: neighbours 4 to 5 O at 1.82–2.39 Å
Mn: neighbours 6 O at 1.83–1.96 Å
P: neighbours 4 O at 1.47–1.59 Å
O: neighbours 1 to 2 P at 1.47–1.59 Å, 0 to 1 Mn at 1.83–1.96 Å, 0 to 3 Li at 1.82–2.39 Å
Volume 533.5 Å³ per formula unit, formation energy -10616 kJ/mol

Sm3Hg
Space group P6_3/mmc (No. 194), 8 atoms in the conventional cell
Cell: a = 6.840 Å, c = 5.444 Å
Sm ×6 at 0.1738 0.3476 0.2500; neighbours 14 Sm at 3.27–4.94 Å, 4 Hg at 3.31–3.42 Å
Hg ×2 at 0.3333 0.6667 0.7500; neighbours 12 Sm at 3.31–3.42 Å
Volume 110.3 Å³ per formula unit, formation energy -114 kJ/mol